Crystal structures of La3Rh4Sn13 (computed, ±7 meV/atom)

A) Pm-3n, 456.2 Å³ per formula unit, energy above the lowest 4 meV/atom; a = 9.699 Å
   La: 12 Sn at 3.41 Å, 4 Rh at 3.43 Å, 2 La at 4.85 Å
   Sn: 0 to 2 Rh at 2.66 Å, 4 to 12 Sn at 2.96–3.31 Å, 0 to 3 La at 3.41 Å
   Rh: 6 Sn at 2.66 Å, 3 La at 3.43 Å

B) I4_132, 456.8 Å³ per formula unit, energy above the lowest 0 meV/atom; a = 19.407 Å
   La: 12 Sn at 3.33–3.56 Å, 4 Rh at 3.42–3.45 Å, 2 La at 4.85 Å
   Sn: 0 to 2 Rh at 2.64–2.69 Å, 4 to 9 Sn at 2.92–3.42 Å, 0 to 3 La at 3.33–3.56 Å
   Rh: 6 Sn at 2.64–2.69 Å, 3 La at 3.42–3.45 Å